Crystal structures (computed, ±0.03 eV/atom)

### La4Re6O19
Space group I23 (No. 197), 58 atoms in the conventional cell
Cell: a = 9.006 Å
La ×8 at 0.8404 0.1596 0.1596; neighbours 10 O at 2.49–2.91 Å
Re ×12 at 0.5000 0.6327 0.0000; neighbours 6 O at 1.97–1.99 Å, 1 Re at 2.39 Å
O ×2 at 0.0000 0.0000 0.0000; neighbours 4 La at 2.49 Å
O ×24 at 0.7165 0.3417 0.9773; neighbours 2 Re at 1.97 Å, 2 La at 2.57–2.91 Å
O ×12 at 0.5000 0.8227 0.5000; neighbours 2 Re at 1.99 Å, 2 La at 2.51 Å
Volume 365.3 Å³ per formula unit, formation energy -2.416 eV/atom
Same arrangement of atoms: La4Os6O19, La4Ru6O19, Ce4Re6O19, Nd4Re6O19

### La2VReO6
Space group Fm-3m (No. 225), 40 atoms in the conventional cell
Cell: a = 7.869 Å
La ×8 at 0.7500 0.7500 0.7500; neighbours 12 O at 2.78 Å
V ×4 at 0.5000 0.5000 0.0000; neighbours 6 O at 1.95 Å
Re ×4 at 0.0000 0.0000 0.5000; neighbours 6 O at 1.99 Å
O ×24 at 0.0000 0.0000 0.2477; neighbours 1 V at 1.95 Å, 1 Re at 1.99 Å, 4 La at 2.78 Å
Volume 121.8 Å³ per formula unit, formation energy -2.712 eV/atom
Same arrangement of atoms: K2LiRhF6, Cs2TbAuCl6, Sr2DyMnO6, Ba2CeNbO6

### ZnLa2RhO6
Space group P2_1/c (No. 14), 20 atoms in the conventional cell
Cell: a = 5.561 Å, b = 5.663 Å, c = 9.584 Å, β = 125.25 °
La ×4 at 0.7367 0.9497 0.2490; neighbours 10 O at 2.41–3.26 Å
Zn ×2 at 0.5000 0.0000 0.5000; neighbours 6 O at 2.06–2.11 Å
Rh ×2 at 0.0000 0.5000 0.5000; neighbours 6 O at 1.97–2.03 Å
O ×4 at 0.8405 0.5180 0.2557; neighbours 1 Rh at 1.97 Å, 1 Zn at 2.06 Å, 4 La at 2.41–3.26 Å
O ×4 at 0.6620 0.7951 0.9536; neighbours 1 Rh at 2.03 Å, 1 Zn at 2.07 Å, 3 La at 2.41–2.76 Å
O ×4 at 0.7584 0.2154 0.4558; neighbours 1 Rh at 1.98 Å, 1 Zn at 2.11 Å, 3 La at 2.44–2.76 Å
Volume 123.2 Å³ per formula unit, formation energy -2.526 eV/atom